Crystal structures (calculated, from a machine-learned potential, ±1.2 kcal/mol per atom)

BaCu2In2
Space group I4/mmm (No. 139), 10 atoms in the conventional cell
Cell: a = 4.474 Å, c = 11.550 Å
Ba ×2 at 0.5000 0.5000 0.5000; neighbours 8 Cu at 3.43 Å, 8 In at 3.65 Å, 4 Ba at 4.47 Å
In ×4 at 0.5000 0.0000 0.7500; neighbours 4 Cu at 2.73 Å, 4 In at 3.16 Å, 4 Ba at 3.65 Å
Cu ×4 at 0.5000 0.5000 0.8860; neighbours 1 Cu at 2.63 Å, 4 In at 2.73 Å, 4 Ba at 3.43 Å
Volume 115.6 Å³ per formula unit, formation energy -28 kcal/mol

Ba2CuInO4
Space group P4/mmm (No. 123), 8 atoms in the conventional cell
Cell: a = 4.141 Å, c = 8.129 Å
Ba ×2 at 0.0000 0.0000 0.7700; neighbours 8 O at 2.79–2.96 Å
In ×1 at 0.5000 0.5000 0.0000; neighbours 6 O at 2.07–2.27 Å
Cu ×1 at 0.5000 0.5000 0.5000; neighbours 2 O at 1.80 Å
O ×2 at 0.5000 0.0000 0.0000; neighbours 2 In at 2.07 Å, 4 Ba at 2.79 Å
O ×2 at 0.5000 0.5000 0.7210; neighbours 1 Cu at 1.80 Å, 1 In at 2.27 Å, 4 Ba at 2.96 Å
Volume 139.4 Å³ per formula unit, formation energy -412 kcal/mol

BaCu6InO8
Space group Fm-3m (No. 225), 64 atoms in the conventional cell
Cell: a = 9.260 Å
Ba ×4 at 0.0000 0.5000 0.0000
In ×4 at 0.0000 0.5000 0.5000; neighbours 8 O at 2.27 Å
Cu ×24 at 0.7500 0.7500 0.0000; neighbours 4 O at 1.93 Å
O ×32 at 0.8585 0.8585 0.1415; neighbours 3 Cu at 1.93 Å, 1 In at 2.27 Å
Volume 198.5 Å³ per formula unit, formation energy -355 kcal/mol

Ba2MgCu2LaTaO8
Space group P4/mmm (No. 123), 15 atoms in the conventional cell
Cell: a = 4.048 Å, c = 13.375 Å
Ba ×2 at 0.5000 0.5000 0.2464; neighbours 8 O at 2.71–3.16 Å
La ×1 at 0.5000 0.5000 0.5000; neighbours 8 O at 2.57 Å
Mg ×1 at 0.5000 0.5000 0.0000; neighbours 4 O at 2.02 Å
Ta ×1 at 0.0000 0.0000 0.0000; neighbours 6 O at 1.95–2.02 Å
Cu ×2 at 0.0000 0.0000 0.6157; neighbours 4 O at 2.02 Å
O ×2 at 0.0000 0.0000 0.1455; neighbours 1 Ta at 1.95 Å, 4 Ba at 3.16 Å
O ×4 at 0.5000 0.0000 0.6188; neighbours 2 Cu at 2.02 Å, 2 La at 2.57 Å, 2 Ba at 2.71 Å
O ×2 at 0.5000 0.0000 0.0000; neighbours 2 Mg at 2.02 Å, 2 Ta at 2.02 Å
Volume 219.1 Å³ per formula unit, formation energy -824 kcal/mol

Crystal structures (±3 kJ/mol per atom)

### Ba2MgCu2LaTaO8
Space group Pm (No. 6), 15 atoms in the conventional cell
Cell: a = 5.668 Å, b = 3.687 Å, c = 11.492 Å, β = 92.43 °
Ba ×1; neighbours 8 O at 2.57–3.15 Å
Ba ×1; neighbours 8 O at 2.67–3.58 Å
La ×1; neighbours 7 O at 2.43–2.78 Å
Mg ×1; neighbours 5 O at 2.01–2.20 Å
Ta ×1; neighbours 5 O at 1.80–1.98 Å
Cu ×1; neighbours 3 O at 1.84–2.26 Å
Cu ×1; neighbours 2 O at 1.81 Å
O ×1; neighbours 1 Cu at 1.81 Å, 1 Ta at 1.98 Å, 2 Ba at 2.57 Å
O ×1; neighbours 1 Cu at 1.84 Å, 1 Mg at 2.05 Å, 2 Ba at 2.76 Å, 2 La at 2.78 Å
O ×1; neighbours 1 Mg at 2.05 Å, 1 Cu at 2.26 Å, 2 La at 2.43 Å, 2 Ba at 2.82 Å
O ×1; neighbours 2 Mg at 2.01 Å, 1 La at 2.46 Å, 2 Ba at 2.72–3.58 Å
O ×1; neighbours 1 Cu at 1.81 Å, 1 Mg at 2.20 Å, 2 La at 2.54 Å, 2 Ba at 2.99 Å
O ×1; neighbours 1 Ta at 1.80 Å, 2 Ba at 2.79 Å
O ×1; neighbours 1 Cu at 1.84 Å, 1 Ta at 1.93 Å, 2 Ba at 2.67 Å
O ×1; neighbours 2 Ta at 1.98 Å, 2 Ba at 3.05–3.15 Å
Volume 240.0 Å³ per formula unit, formation energy -3834 kJ/mol

---

### Ba2Cu3LaO7
Space group P4mm (No. 99), 13 atoms in the conventional cell
Cell: a = 3.937 Å, c = 11.458 Å
Ba ×1; neighbours 12 O at 2.79–3.09 Å
Ba ×1; neighbours 8 O at 2.62–2.88 Å
La ×1; neighbours 8 O at 2.45–2.58 Å
Cu ×1; neighbours 5 O at 1.99 Å
Cu ×1; neighbours 4 O at 1.97 Å
Cu ×1; neighbours 5 O at 1.96–1.99 Å
O ×2; neighbours 2 Cu at 1.99 Å, 2 La at 2.45 Å, 2 Ba at 3.09 Å
O ×2; neighbours 2 Cu at 1.97 Å, 2 La at 2.58 Å, 2 Ba at 2.88 Å
O ×2; neighbours 2 Cu at 1.99 Å, 4 Ba at 2.62–2.90 Å
O ×1; neighbours 2 Cu at 1.96–1.99 Å, 4 Ba at 2.79 Å
Volume 177.6 Å³ per formula unit, formation energy -2492 kJ/mol

---

### Ba2Cu3LaO6
Space group P4/mmm (No. 123), 12 atoms in the conventional cell
Cell: a = 3.902 Å, c = 11.884 Å
Ba ×2; neighbours 8 O at 2.80–2.86 Å
La ×1; neighbours 8 O at 2.51 Å
Cu ×2; neighbours 5 O at 1.96–2.34 Å
Cu ×1; neighbours 2 O at 1.81 Å
O ×2; neighbours 2 Cu at 1.81–2.34 Å, 4 Ba at 2.80 Å
O ×4; neighbours 2 Cu at 1.96 Å, 2 La at 2.51 Å, 2 Ba at 2.86 Å
Volume 180.9 Å³ per formula unit, formation energy -2513 kJ/mol
Same arrangement of atoms: Ba2Cu3SmO6